Relaxed crystal structures (computed, from a machine-learned potential, ±0.03 eV per atom)

### MgYSe3
Space group P-1 (No. 2), 10 atoms in the conventional cell
Cell: a = 5.837 Å, b = 7.058 Å, c = 7.169 Å, α = 111.59 °, β = 97.21 °, γ = 113.62 °
Y ×2 at 0.9341 0.1504 0.8050
Mg ×2 at 0.3293 0.6683 0.5002
Se ×2 at 0.3138 0.3001 0.1973
Se ×2 at 0.8548 0.3998 0.1933
Se ×2 at 0.3345 0.0774 0.6505
Volume 119.2 Å³ per formula unit, formation energy -7.48 eV per formula unit

### MgYSe3
Space group R-3 (No. 148), 30 atoms in the conventional cell
Cell: a = 7.024 Å, c = 17.975 Å
Y ×6 at 0.6667 0.3333 0.6800
Mg ×6 at 0.3333 0.6667 0.8193
Se ×18 at 0.6548 0.6789 0.9140
Volume 128.0 Å³ per formula unit, formation energy -7.14 eV per formula unit
Same arrangement of atoms: MgDyS3, CrFeO3, MgSmSe3, MgCeSe3